# Relaxed crystal structures (computed, ±0.05 eV/atom)

### CsH3Se2O6
Space group P1 (No. 1), 24 atoms in the conventional cell
Cell: a = 5.819 Å, b = 6.462 Å, c = 9.130 Å, α = 91.81 °, β = 105.45 °, γ = 91.88 °
Cs ×1 at 0.8854 0.2319 0.8333; neighbours 11 O at 3.02–3.75 Å
Cs ×1 at 0.1131 0.7556 0.1600; neighbours 11 O at 3.06–3.65 Å
H ×1 at 0.5389 0.0040 0.0366; neighbours 1 O at 1.01 Å
H ×1 at 0.4663 0.5131 0.9668; neighbours 1 O at 1.00 Å
H ×1 at 0.5192 0.5313 0.4803; neighbours 1 O at 1.01 Å
H ×1 at 0.4528 0.0139 0.4994; neighbours 1 O at 1.00 Å
H ×1 at 0.2248 0.2899 0.2420; neighbours 1 O at 1.02 Å
H ×1 at 0.7842 0.7036 0.7609; neighbours 1 O at 1.02 Å
Se ×1 at 0.1925 0.2652 0.5345; neighbours 3 O at 1.66–1.78 Å
Se ×1 at 0.8287 0.7619 0.4745; neighbours 3 O at 1.66–1.78 Å
Se ×1 at 0.6096 0.2668 0.2194; neighbours 3 O at 1.64–1.77 Å
Se ×1 at 0.3997 0.7512 0.7767; neighbours 3 O at 1.65–1.77 Å
O ×1 at 0.0876 0.3526 0.3599; neighbours 1 Se at 1.67 Å, 1 Cs at 3.25 Å
O ×1 at 0.9265 0.6508 0.6418; neighbours 1 Se at 1.67 Å, 1 Cs at 3.31 Å
O ×1 at 0.4592 0.3851 0.6007; neighbours 1 Se at 1.66 Å, 1 Cs at 3.02 Å
O ×1 at 0.5538 0.6201 0.3988; neighbours 1 H at 1.01 Å, 1 Se at 1.78 Å, 1 Cs at 3.06 Å
O ×1 at 0.6756 0.4189 0.0944; neighbours 1 Se at 1.64 Å, 2 Cs at 3.18–3.21 Å
O ×1 at 0.3220 0.5659 0.8928; neighbours 1 H at 1.00 Å, 1 Se at 1.75 Å, 2 Cs at 3.20–3.23 Å
O ×1 at 0.2952 0.2568 0.1535; neighbours 1 H at 1.02 Å, 1 Se at 1.77 Å, 3 Cs at 3.24–3.43 Å
O ×1 at 0.7119 0.7369 0.8484; neighbours 1 H at 1.02 Å, 1 Se at 1.77 Å, 3 Cs at 3.16–3.46 Å
O ×1 at 0.2759 0.0145 0.4866; neighbours 1 H at 1.00 Å, 1 Se at 1.78 Å, 1 Cs at 3.27 Å
O ×1 at 0.7341 0.9897 0.5180; neighbours 1 Se at 1.66 Å, 1 Cs at 3.13 Å
O ×1 at 0.6448 0.0200 0.1435; neighbours 1 H at 1.01 Å, 1 Se at 1.76 Å, 3 Cs at 3.24–3.75 Å
O ×1 at 0.3613 0.9674 0.8659; neighbours 1 Se at 1.65 Å, 3 Cs at 3.25–3.65 Å
Volume 165.2 Å³ per formula unit, formation energy -1.189 eV/atom

---

### Cs2H6TeSeO10
Space group P2_1/c (No. 14), 80 atoms in the conventional cell
Cell: a = 12.687 Å, b = 7.413 Å, c = 12.332 Å, β = 111.22 °
Cs ×4 at 0.6350 0.5380 0.3911; neighbours 11 O at 3.07–4.04 Å
Cs ×4 at 0.8614 0.0074 0.6448; neighbours 11 O at 3.12–3.74 Å
Te ×2 at 0.5000 0.0000 0.5000; neighbours 6 O at 1.91 Å
Te ×2 at 0.0000 0.0000 0.0000; neighbours 6 O at 1.91 Å
H ×4 at 0.9223 0.7113 0.9007; neighbours 1 O at 0.98 Å
H ×4 at 0.6112 0.1980 0.6651; neighbours 1 O at 0.98 Å
H ×4 at 0.4116 0.2431 0.8798; neighbours 1 O at 1.00 Å
H ×4 at 0.6155 0.4781 0.8776; neighbours 1 O at 0.98 Å
H ×4 at 0.8714 0.5349 0.6063; neighbours 1 O at 0.99 Å
H ×4 at 0.8715 0.2459 0.9018; neighbours 1 O at 0.98 Å
Se ×4 at 0.7476 0.4984 0.7501; neighbours 4 O at 1.64 Å
O ×4 at 0.2851 0.2111 0.7784; neighbours 1 Se at 1.64 Å, 3 Cs at 3.22–4.04 Å
O ×4 at 0.6130 0.0705 0.6438; neighbours 1 H at 0.98 Å, 1 Te at 1.91 Å, 2 Cs at 3.07–3.18 Å
O ×4 at 0.9165 0.6212 0.5792; neighbours 1 H at 0.99 Å, 1 Te at 1.91 Å, 3 Cs at 3.12–3.65 Å
O ×4 at 0.8641 0.1138 0.8997; neighbours 1 H at 0.98 Å, 1 Te at 1.92 Å, 2 Cs at 3.08–3.23 Å
O ×4 at 0.8520 0.4845 0.8767; neighbours 1 Se at 1.65 Å, 2 Cs at 3.26–3.74 Å
O ×4 at 0.0264 0.3044 0.6077; neighbours 1 H at 0.98 Å, 1 Te at 1.91 Å, 2 Cs at 3.18–3.23 Å
O ×4 at 0.7845 0.4080 0.6479; neighbours 1 Se at 1.64 Å, 2 Cs at 3.13–3.19 Å
O ×4 at 0.6188 0.5549 0.9439; neighbours 1 H at 0.98 Å, 1 Te at 1.92 Å, 2 Cs at 3.11–3.21 Å
O ×4 at 0.6363 0.3879 0.7549; neighbours 1 Se at 1.65 Å, 2 Cs at 3.30–3.58 Å
O ×4 at 0.4873 0.2594 0.9420; neighbours 1 H at 1.00 Å, 1 Te at 1.91 Å, 2 Cs at 3.10–3.41 Å
Volume 270.3 Å³ per formula unit, formation energy -1.317 eV/atom

---

### Cs2H2SiO4
Space group P-1 (No. 2), 18 atoms in the conventional cell
Cell: a = 6.149 Å, b = 6.252 Å, c = 8.453 Å, α = 70.17 °, β = 75.85 °, γ = 80.91 °
Cs ×2 at 0.8036 0.3324 0.6832; neighbours 8 O at 2.98–3.71 Å
Cs ×2 at 0.2258 0.2834 0.9601; neighbours 7 O at 2.92–3.24 Å
Si ×2 at 0.3838 0.8825 0.7336; neighbours 4 O at 1.59–1.70 Å
H ×2 at 0.4721 0.7354 0.5290; neighbours 1 O at 0.99 Å
H ×2 at 0.2774 0.1131 0.4252; neighbours 1 O at 0.98 Å
O ×2 at 0.3558 0.6964 0.6359; neighbours 1 H at 0.99 Å, 1 Si at 1.69 Å, 3 Cs at 3.10–3.30 Å
O ×2 at 0.6690 0.8727 0.6973; neighbours 1 H at 0.98 Å, 1 Si at 1.70 Å, 3 Cs at 2.92–3.38 Å
O ×2 at 0.2935 0.1360 0.6321; neighbours 1 Si at 1.61 Å, 4 Cs at 3.05–3.71 Å
O ×2 at 0.2887 0.7892 0.9348; neighbours 1 Si at 1.59 Å, 5 Cs at 2.98–3.24 Å
Volume 147.7 Å³ per formula unit, formation energy -2.112 eV/atom

---

### CsSrHSiO4
Space group P2_1 (No. 4), 16 atoms in the conventional cell
Cell: a = 5.698 Å, b = 8.105 Å, c = 6.233 Å, β = 116.85 °
Cs ×2 at 0.6494 0.8033 0.8819; neighbours 11 O at 3.01–3.88 Å
Sr ×2 at 0.0288 0.5522 0.5915; neighbours 5 O at 2.40–2.66 Å
Si ×2 at 0.3374 0.7401 0.2522; neighbours 4 O at 1.61–1.71 Å
H ×2 at 0.4733 0.9944 0.4038; neighbours 1 O at 1.01 Å
O ×2 at 0.1941 0.6903 0.9717; neighbours 1 Si at 1.61 Å, 1 Sr at 2.40 Å, 3 Cs at 3.03–3.28 Å
O ×2 at 0.1339 0.7691 0.3669; neighbours 1 Si at 1.63 Å, 2 Sr at 2.48–2.53 Å, 2 Cs at 3.05–3.24 Å
O ×2 at 0.5667 0.6106 0.4130; neighbours 1 Si at 1.62 Å, 1 Sr at 2.40 Å, 3 Cs at 3.01–3.88 Å
O ×2 at 0.4983 0.9228 0.2835; neighbours 1 H at 1.01 Å, 1 Si at 1.71 Å, 1 Sr at 2.66 Å, 3 Cs at 3.15–3.56 Å
Volume 128.4 Å³ per formula unit, formation energy -2.662 eV/atom

---

### Cs2H6TeO10
Space group P2_1/c (No. 14), 76 atoms in the conventional cell
Cell: a = 12.239 Å, b = 7.455 Å, c = 11.699 Å, β = 112.44 °
Cs ×4 at 0.6279 0.9606 0.3983; neighbours 13 O at 2.99–3.99 Å
Cs ×4 at 0.1281 0.5109 0.3658; neighbours 13 O at 2.98–4.05 Å
Te ×2 at 0.5000 0.5000 0.5000; neighbours 6 O at 1.91 Å
Te ×2 at 0.0000 0.5000 0.0000; neighbours 6 O at 1.91 Å
H ×4 at 0.6256 0.5026 0.3720; neighbours 1 O at 0.98 Å
H ×4 at 0.6304 0.2194 0.1549; neighbours 1 O at 0.98 Å
H ×4 at 0.4000 0.2391 0.3695; neighbours 1 O at 0.99 Å
H ×4 at 0.8728 0.5444 0.1202; neighbours 1 O at 0.99 Å
H ×4 at 0.8927 0.7457 0.3636; neighbours 1 O at 0.98 Å
H ×4 at 0.1420 0.7361 0.1209; neighbours 1 O at 0.98 Å
O ×4 at 0.2561 0.1666 0.2789; neighbours 3 Cs at 3.36–3.66 Å
O ×4 at 0.1728 0.9747 0.1459; neighbours 2 Cs at 3.11–3.64 Å
O ×4 at 0.2185 0.9115 0.3321; neighbours 3 Cs at 3.14–4.05 Å
O ×4 at 0.3512 0.9397 0.2639; neighbours 2 Cs at 3.15–3.93 Å
O ×4 at 0.6228 0.5658 0.4448; neighbours 1 H at 0.98 Å, 1 Te at 1.91 Å, 2 Cs at 3.00–3.06 Å
O ×4 at 0.3803 0.5886 0.3519; neighbours 1 H at 0.98 Å, 1 Te at 1.91 Å, 3 Cs at 3.04–3.99 Å
O ×4 at 0.4825 0.2713 0.4219; neighbours 1 H at 0.99 Å, 1 Te at 1.91 Å, 3 Cs at 3.00–3.74 Å
O ×4 at 0.9178 0.6233 0.0860; neighbours 1 H at 0.99 Å, 1 Te at 1.91 Å, 3 Cs at 3.04–3.44 Å
O ×4 at 0.0293 0.3020 0.1113; neighbours 1 H at 0.98 Å, 1 Te at 1.91 Å, 2 Cs at 2.98–3.16 Å
O ×4 at 0.1458 0.6076 0.1040; neighbours 1 H at 0.98 Å, 1 Te at 1.91 Å, 3 Cs at 2.99–3.93 Å
Volume 246.7 Å³ per formula unit, formation energy -0.777 eV/atom

---

### Cs2VHO4
Space group P2_1 (No. 4), 16 atoms in the conventional cell
Cell: a = 6.300 Å, b = 8.023 Å, c = 6.633 Å, β = 116.61 °
Cs ×2 at 0.6832 0.0721 0.2601; neighbours 9 O at 2.92–3.64 Å
Cs ×2 at 0.0323 0.4037 0.1212; neighbours 9 O at 2.99–3.86 Å
V ×2 at 0.6505 0.5964 0.3823; neighbours 4 O at 1.67–1.86 Å
H ×2 at 0.3394 0.8157 0.3373; neighbours 1 O at 0.98 Å
O ×2 at 0.4172 0.9287 0.7862; neighbours 1 V at 1.68 Å, 4 Cs at 2.92–3.25 Å
O ×2 at 0.8573 0.7129 0.3577; neighbours 1 V at 1.67 Å, 5 Cs at 3.05–3.86 Å
O ×2 at 0.6375 0.2084 0.7190; neighbours 1 H at 0.98 Å, 1 V at 1.86 Å, 5 Cs at 3.07–3.64 Å
O ×2 at 0.2509 0.0415 0.3426; neighbours 1 V at 1.70 Å, 4 Cs at 2.99–3.38 Å
Volume 149.9 Å³ per formula unit, formation energy -2.155 eV/atom

* * *

# Crystal structures of CsH2NSO3 (±7 meV/atom)

a) Pnma, 115.7 Å³ per formula unit, relative energy 28 meV/atom; a = 8.507 Å, b = 6.499 Å, c = 8.370 Å
   Cs (0.877, 0.750, 0.917): 9 O at 3.00–3.33 Å, 2 N at 3.32–3.64 Å
   H (0.510, 0.123, 0.071): 1 N at 1.02 Å
   S (0.646, 0.250, 0.864): 3 O at 1.45 Å, 1 N at 1.66 Å
   N (0.505, 0.250, 1.000): 2 H at 1.02 Å, 1 S at 1.66 Å, 2 Cs at 3.32–3.64 Å
   O (0.798, 0.250, 0.944): 1 S at 1.45 Å, 3 Cs at 3.00–3.33 Å
   O (0.619, 0.438, 0.773): 1 S at 1.46 Å, 3 Cs at 3.22–3.30 Å
b) P2_1/c, 113.7 Å³ per formula unit, relative energy 0 meV/atom; a = 8.139 Å, b = 7.519 Å, c = 8.304 Å, β = 116.5 °
   Cs (0.684, 0.856, 0.443): 8 O at 3.05–3.38 Å, 3 N at 3.33–3.86 Å
   H (0.016, 0.017, 0.827): 1 N at 1.02 Å
   H (0.132, 0.896, 0.745): 1 N at 1.02 Å
   S (0.223, 0.850, 0.036): 3 O at 1.45 Å, 1 N at 1.65 Å
   N (0.143, 0.972, 0.852): 2 H at 1.02 Å, 1 S at 1.65 Å, 3 Cs at 3.33–3.86 Å
   O (0.091, 0.710, 0.017): 1 S at 1.46 Å, 2 Cs at 3.13–3.16 Å
   O (0.244, 0.975, 0.178): 1 S at 1.46 Å, 3 Cs at 3.17–3.38 Å
   O (0.396, 0.779, 0.054): 1 S at 1.45 Å, 3 Cs at 3.05–3.25 Å